Crystal structures (computed, ±0.07 eV/atom)

### IrNi
Space group R-3m (No. 166), 6 atoms in the conventional cell
Cell: a = 2.645 Å, c = 12.415 Å
Ni ×3 at 0.0000 0.0000 0.5000; neighbours 6 Ir at 2.57 Å, 6 Ni at 2.65 Å
Ir ×3 at 0.6667 0.3333 0.3333; neighbours 6 Ni at 2.57 Å, 6 Ir at 2.65 Å
Volume 25.1 Å³ per formula unit, formation energy -0.013 eV/atom

### PbFeC5N6O
Space group Pnma (No. 62), 56 atoms in the conventional cell
Cell: a = 13.230 Å, b = 7.991 Å, c = 9.042 Å
Fe ×4 at 0.2173 0.2500 0.3557; neighbours 1 N at 1.67 Å, 5 C at 1.92 Å
Pb ×4 at 0.0064 0.2500 0.8624; neighbours 5 N at 2.40–2.63 Å
C ×8 at 0.1175 0.4214 0.3238; neighbours 1 N at 1.16 Å, 1 Fe at 1.92 Å
C ×8 at 0.1898 0.9188 0.9214; neighbours 1 N at 1.16 Å, 1 Fe at 1.92 Å
C ×4 at 0.1674 0.2500 0.5558; neighbours 1 N at 1.16 Å, 1 Fe at 1.93 Å
N ×8 at 0.6313 0.4817 0.5402; neighbours 1 C at 1.16 Å, 1 Pb at 2.63 Å
N ×8 at 0.0591 0.9719 0.3059; neighbours 1 C at 1.16 Å, 1 Pb at 2.49 Å
N ×4 at 0.1349 0.2500 0.6749; neighbours 1 C at 1.16 Å, 1 Pb at 2.40 Å
N ×4 at 0.7354 0.7500 0.8154; neighbours 1 O at 1.13 Å, 1 Fe at 1.67 Å
O ×4 at 0.6978 0.7500 0.9272; neighbours 1 N at 1.13 Å
Volume 239.0 Å³ per formula unit, formation energy 0.326 eV/atom

### Cd4SnN4
Space group P-1 (No. 2), 18 atoms in the conventional cell
Cell: a = 5.939 Å, b = 5.955 Å, c = 8.790 Å, α = 72.02 °, β = 79.84 °, γ = 68.41 °
Cd ×2 at 0.2859 0.1635 0.2053; neighbours 4 N at 2.17–2.43 Å
Cd ×2 at 0.2478 0.7644 0.9962; neighbours 4 N at 2.24–2.45 Å
Cd ×2 at 0.2507 0.9366 0.5838; neighbours 4 N at 2.20–2.66 Å
Cd ×2 at 0.7511 0.4915 0.5850; neighbours 4 N at 2.22–2.46 Å
Sn ×2 at 0.2732 0.3769 0.7843; neighbours 4 N at 2.03–2.13 Å
N ×2 at 0.0386 0.6782 0.6199; neighbours 1 Sn at 2.13 Å, 5 Cd at 2.25–2.66 Å
N ×2 at 0.1494 0.1735 0.9897; neighbours 1 Sn at 2.03 Å, 3 Cd at 2.17–2.27 Å
N ×2 at 0.5204 0.5336 0.8099; neighbours 1 Sn at 2.08 Å, 4 Cd at 2.22–2.45 Å
N ×2 at 0.5519 0.8429 0.3721; neighbours 1 Sn at 2.07 Å, 4 Cd at 2.20–2.41 Å
Volume 137.1 Å³ per formula unit, formation energy 0.380 eV/atom

### UC2N4SO8
Space group P2_1/c (No. 14), 64 atoms in the conventional cell
Cell: a = 6.941 Å, b = 13.905 Å, c = 10.244 Å, β = 104.56 °
U ×4 at 0.1683 0.9927 0.7938; neighbours 7 O at 1.77–2.62 Å
C ×4 at 0.8401 0.8628 0.5630; neighbours 1 O at 1.20 Å, 2 N at 1.36 Å
C ×4 at 0.3302 0.7937 0.6571; neighbours 1 O at 1.20 Å, 2 N at 1.36 Å
S ×4 at 0.6988 0.9480 0.8573; neighbours 4 O at 1.44–1.49 Å
N ×4 at 0.7063 0.7963 0.4970; neighbours 1 N at 1.31 Å, 1 C at 1.36 Å
N ×4 at 0.8786 0.7666 0.5712; neighbours 1 N at 1.31 Å, 1 C at 1.36 Å
N ×4 at 0.4171 0.7104 0.6314; neighbours 1 N at 1.31 Å, 1 C at 1.36 Å
N ×4 at 0.3503 0.7156 0.7404; neighbours 1 N at 1.31 Å, 1 C at 1.37 Å
O ×4 at 0.1502 0.1030 0.7054; neighbours 1 U at 1.77 Å
O ×4 at 0.1823 0.8810 0.8783; neighbours 1 U at 1.77 Å
O ×4 at 0.5079 0.0004 0.8125; neighbours 1 S at 1.48 Å, 1 U at 2.32 Å
O ×4 at 0.2665 0.0716 0.9961; neighbours 1 S at 1.49 Å, 1 U at 2.29 Å
O ×4 at 0.8567 0.0143 0.8378; neighbours 1 S at 1.48 Å, 1 U at 2.34 Å
O ×4 at 0.6964 0.8593 0.7841; neighbours 1 S at 1.44 Å
O ×4 at 0.8901 0.9444 0.5905; neighbours 1 C at 1.20 Å, 1 U at 2.55 Å
O ×4 at 0.2716 0.8738 0.6252; neighbours 1 C at 1.20 Å, 1 U at 2.62 Å
Volume 239.2 Å³ per formula unit, formation energy -0.904 eV/atom

### RbAc3
Space group Pm-3m (No. 221), 4 atoms in the conventional cell
Cell: a = 5.752 Å
Rb ×1 at 0.0000 0.0000 0.0000; neighbours 12 Ac at 4.07 Å
Ac ×3 at 0.0000 0.5000 0.5000; neighbours 8 Ac at 4.07 Å, 4 Rb at 4.07 Å
Volume 190.3 Å³ per formula unit, formation energy 0.393 eV/atom

### AgCuIn2S4
Space group I-4 (No. 82), 16 atoms in the conventional cell
Cell: a = 5.655 Å, c = 11.234 Å
In ×2 at 0.0000 0.5000 0.7500; neighbours 4 S at 2.45 Å
In ×2 at 0.5000 0.5000 0.5000; neighbours 4 S at 2.46 Å
Cu ×2 at 0.5000 0.5000 0.0000; neighbours 4 S at 2.33 Å
Ag ×2 at 0.5000 0.0000 0.7500; neighbours 4 S at 2.53 Å
S ×8 at 0.2540 0.2657 0.8822; neighbours 1 Cu at 2.33 Å, 2 In at 2.45 Å, 1 Ag at 2.53 Å
Volume 179.6 Å³ per formula unit, formation energy -0.606 eV/atom

### LuPt2Si
Space group Pnma (No. 62), 16 atoms in the conventional cell
Cell: a = 7.156 Å, b = 6.895 Å, c = 5.354 Å
Lu ×4 at 0.4736 0.2500 0.3674; neighbours 3 Si at 2.87–2.91 Å, 10 Pt at 2.95–3.39 Å, 4 Lu at 3.75–3.79 Å
Si ×4 at 0.1186 0.2500 0.6326; neighbours 6 Pt at 2.44–2.57 Å, 3 Lu at 2.87–2.91 Å
Pt ×8 at 0.3175 0.0506 0.9081; neighbours 3 Si at 2.44–2.57 Å, 4 Pt at 2.75–2.93 Å, 5 Lu at 2.95–3.39 Å
Volume 66.0 Å³ per formula unit, formation energy -1.170 eV/atom

### KUSi2O7
Space group P4/mbm (No. 127), 44 atoms in the conventional cell
Cell: a = 9.151 Å, c = 8.250 Å
K ×4 at 0.6790 0.8210 0.5000; neighbours 12 O at 3.00–3.36 Å
U ×4 at 0.5000 0.5000 0.7502; neighbours 6 O at 2.06–2.16 Å
Si ×8 at 0.6195 0.1195 0.8051; neighbours 4 O at 1.61–1.63 Å
O ×4 at 0.3793 0.8793 0.0000; neighbours 2 Si at 1.61 Å
O ×16 at 0.7757 0.0729 0.7318; neighbours 1 Si at 1.61 Å, 1 U at 2.16 Å, 2 K at 3.00–3.12 Å
O ×2 at 0.0000 0.0000 0.0000; neighbours 2 U at 2.06 Å
O ×4 at 0.0000 0.5000 0.7411; neighbours 2 Si at 1.63 Å, 2 K at 3.05 Å
O ×2 at 0.5000 0.5000 0.5000; neighbours 2 U at 2.06 Å, 4 K at 3.36 Å
Volume 172.7 Å³ per formula unit, formation energy -3.208 eV/atom